Li4Mn3FeP4O16 polymorphs (computed, ±7 meV/atom)

a) P-1, 293.5 Å³ per formula unit, energy above the lowest 0 meV/atom
   Li: 6 O at 2.07–2.24 Å
   Mn: 6 O at 2.11–2.28 Å
   Fe: 6 O at 2.06–2.24 Å
   P: 4 O at 1.52–1.56 Å
   O: 1 P at 1.52–1.56 Å, 0 to 1 Fe at 2.06–2.24 Å, 1 to 2 Li at 2.07–2.24 Å, 0 to 2 Mn at 2.11–2.28 Å

b) Cm, 293.5 Å³ per formula unit, energy above the lowest 0 meV/atom
   Li: 6 O at 2.07–2.20 Å
   Mn: 6 O at 2.11–2.28 Å
   Fe: 6 O at 2.06–2.23 Å
   P: 4 O at 1.52–1.55 Å
   O: 1 P at 1.52–1.55 Å, 1 to 2 Li at 2.07–2.20 Å, 0 to 2 Mn at 2.11–2.28 Å, 0 to 1 Fe at 2.06–2.23 Å

c) Pm, 293.5 Å³ per formula unit, energy above the lowest 0 meV/atom
   Li: 6 O at 2.07–2.21 Å
   Mn: 6 O at 2.11–2.26 Å
   Fe: 6 O at 2.07–2.23 Å
   P: 4 O at 1.52–1.55 Å
   O: 1 P at 1.52–1.55 Å, 1 to 2 Li at 2.07–2.21 Å, 0 to 1 Fe at 2.07–2.23 Å, 0 to 2 Mn at 2.11–2.26 Å